Crystal structures (calculated, ±0.05 eV/atom)

DyCo6Ga6
Space group Immm (No. 71), 26 atoms in the conventional cell
Cell: a = 5.010 Å, b = 8.222 Å, c = 8.580 Å
Dy ×2 at 0.5000 0.5000 0.5000; neighbours 8 Ga at 2.81–2.97 Å, 12 Co at 3.19–3.22 Å
Ga ×4 at 0.5000 0.5000 0.8444; neighbours 6 Co at 2.52–2.54 Å, 3 Ga at 2.67–2.85 Å, 1 Dy at 2.95 Å
Ga ×4 at 0.0000 0.3421 0.0000; neighbours 3 Ga at 2.60–2.99 Å, 6 Co at 2.60–2.64 Å, 1 Dy at 2.81 Å
Ga ×4 at 0.0000 0.5000 0.6860; neighbours 6 Co at 2.47–2.54 Å, 4 Ga at 2.85–2.99 Å, 2 Dy at 2.97 Å
Co ×4 at 0.5000 0.7603 0.0000; neighbours 4 Co at 2.49 Å, 6 Ga at 2.52–2.64 Å, 2 Dy at 3.19 Å
Co ×8 at 0.2500 0.2500 0.2500; neighbours 6 Ga at 2.47–2.60 Å, 4 Co at 2.49–2.51 Å, 2 Dy at 3.22 Å
Volume 176.7 Å³ per formula unit, formation energy -0.372 eV/atom

Dy2Co2Ga
Space group Immm (No. 71), 10 atoms in the conventional cell
Cell: a = 4.049 Å, b = 5.396 Å, c = 8.293 Å
Dy ×4 at 0.5000 0.0000 0.2948; neighbours 6 Co at 2.87–2.90 Å, 4 Ga at 3.17–3.19 Å, 7 Dy at 3.40–4.05 Å
Ga ×2 at 0.0000 0.0000 0.0000; neighbours 4 Co at 2.52 Å, 8 Dy at 3.17–3.19 Å
Co ×4 at 0.0000 0.2208 0.5000; neighbours 2 Co at 2.38–3.01 Å, 2 Ga at 2.52 Å, 6 Dy at 2.87–2.90 Å
Volume 90.6 Å³ per formula unit, formation energy -0.435 eV/atom

Dy2CoGa3
Space group Cm (No. 8), 12 atoms in the conventional cell
Cell: a = 10.191 Å, b = 4.275 Å, c = 6.997 Å, β = 132.27 °
Dy ×2 at 0.5429 0.0000 0.2968; neighbours 9 Ga at 2.96–3.23 Å, 3 Co at 3.11–3.23 Å, 6 Dy at 3.53–4.28 Å
Dy ×2 at 0.4544 0.0000 0.7061; neighbours 9 Ga at 2.95–3.37 Å, 3 Co at 2.98–3.01 Å, 6 Dy at 3.53–4.28 Å
Ga ×2 at 0.3511 0.5000 0.3168; neighbours 1 Co at 2.44 Å, 3 Ga at 2.57–2.91 Å, 6 Dy at 2.96–3.37 Å
Ga ×2 at 0.8234 0.0000 0.8751; neighbours 2 Co at 2.45 Å, 2 Ga at 2.69–2.91 Å, 6 Dy at 3.00–3.14 Å
Ga ×2 at 0.1645 0.0000 0.0951; neighbours 3 Ga at 2.57–2.69 Å, 1 Co at 2.69 Å, 6 Dy at 2.95–3.23 Å
Co ×2 at 0.6640 0.5000 0.7101; neighbours 4 Ga at 2.44–2.69 Å, 6 Dy at 2.98–3.23 Å
Volume 112.8 Å³ per formula unit, formation energy -0.650 eV/atom